## Crystal structures (computed, from a machine-learned potential, ±0.07 eV/atom)

### BaCa2In6O12
Space group P-6 (No. 174), 21 atoms in the conventional cell
Cell: a = 9.839 Å, c = 3.230 Å
Ba ×1 at 0.0000 0.0000 0.5000; neighbours 9 O at 2.68–2.95 Å
Ca ×1 at 0.6667 0.3333 0.5000; neighbours 9 O at 2.40–3.06 Å
Ca ×1 at 0.3333 0.6667 0.0000; neighbours 6 O at 2.37 Å
In ×3 at 0.6516 0.6472 0.5000; neighbours 6 O at 2.14–2.23 Å
In ×3 at 0.3484 0.3520 0.0000; neighbours 6 O at 2.12–2.26 Å
O ×3 at 0.4691 0.8663 0.5000; neighbours 3 In at 2.17–2.26 Å, 2 Ca at 2.37 Å
O ×3 at 0.5279 0.1299 0.0000; neighbours 3 In at 2.16–2.23 Å, 2 Ca at 2.40 Å
O ×3 at 0.8021 0.1130 0.5000; neighbours 3 In at 2.12–2.14 Å, 1 Ba at 2.68 Å, 1 Ca at 3.06 Å
O ×3 at 0.1837 0.8982 0.0000; neighbours 3 In at 2.17 Å, 2 Ba at 2.95 Å
Volume 270.8 Å³ per formula unit, formation energy -2.322 eV/atom

---

### RbScCl3
Space group P-6m2 (No. 187), 10 atoms in the conventional cell
Cell: a = 7.167 Å, c = 5.925 Å
Rb ×1 at 0.0000 0.0000 0.5000; neighbours 12 Cl at 3.58 Å
Rb ×1 at 0.3333 0.6667 0.0000; neighbours 12 Cl at 3.58–3.60 Å
Sc ×2 at 0.6667 0.3333 0.7580; neighbours 6 Cl at 2.55–2.58 Å
Cl ×3 at 0.8366 0.6733 0.0000; neighbours 2 Sc at 2.55 Å, 4 Rb at 3.58 Å
Cl ×3 at 0.4988 0.9975 0.5000; neighbours 2 Sc at 2.58 Å, 4 Rb at 3.58–3.60 Å
Volume 131.8 Å³ per formula unit, formation energy -2.247 eV/atom

---

### MoCl3
Space group C2/m (No. 12), 16 atoms in the conventional cell
Cell: a = 6.065 Å, b = 9.689 Å, c = 5.984 Å, β = 91.99 °
Mo ×4 at 0.0000 0.1388 0.5000; neighbours 6 Cl at 2.36–2.50 Å, 1 Mo at 2.69 Å
Cl ×4 at 0.6799 0.5000 0.7736; neighbours 2 Mo at 2.36 Å
Cl ×8 at 0.1753 0.6695 0.7231; neighbours 2 Mo at 2.44–2.50 Å
Volume 87.9 Å³ per formula unit, formation energy -1.075 eV/atom

---

### MgTiNbS4
Space group Cm (No. 8), 14 atoms in the conventional cell
Cell: a = 13.330 Å, b = 3.393 Å, c = 6.035 Å, β = 114.12 °
Mg ×2 at 0.2492 0.5000 0.7439; neighbours 6 S at 2.55–2.57 Å
Ti ×2 at 0.0059 0.0000 0.0502; neighbours 6 S at 2.40–2.58 Å
Nb ×2 at 0.4922 0.0000 0.4515; neighbours 6 S at 2.45–2.59 Å
S ×2 at 0.3626 0.5000 0.2036; neighbours 1 Ti at 2.44 Å, 2 Nb at 2.45 Å, 1 Mg at 2.56 Å
S ×2 at 0.1323 0.5000 0.2843; neighbours 2 Ti at 2.40 Å, 1 Nb at 2.46 Å, 1 Mg at 2.57 Å
S ×2 at 0.3903 0.0000 0.7361; neighbours 2 Ti at 2.54 Å, 2 Mg at 2.55 Å, 1 Nb at 2.59 Å
S ×2 at 0.1097 0.0000 0.7703; neighbours 2 Nb at 2.56 Å, 2 Mg at 2.57 Å, 1 Ti at 2.58 Å
Volume 124.6 Å³ per formula unit, formation energy -1.444 eV/atom

---

### Mg6HfMo
Space group Amm2 (No. 38), 16 atoms in the conventional cell
Cell: a = 4.891 Å, b = 6.057 Å, c = 11.109 Å
Hf ×2 at 0.0000 0.5000 0.1958; neighbours 2 Mo at 2.73 Å, 10 Mg at 2.96–3.37 Å
Mg ×4 at 0.5000 0.7449 0.0740; neighbours 8 Mg at 2.94–3.20 Å, 2 Mo at 2.96–3.36 Å, 2 Hf at 3.16 Å
Mg ×2 at 0.5000 0.0000 0.3259; neighbours 10 Mg at 3.00–3.20 Å, 2 Mo at 3.04 Å
Mg ×4 at 0.0000 0.2579 0.4275; neighbours 8 Mg at 2.93–3.26 Å, 2 Hf at 2.96–3.37 Å, 2 Mo at 3.16 Å
Mg ×2 at 0.0000 0.0000 0.1701; neighbours 10 Mg at 3.00–3.26 Å, 2 Hf at 3.04 Å
Mo ×2 at 0.5000 0.5000 0.3050; neighbours 2 Hf at 2.73 Å, 10 Mg at 2.96–3.36 Å
Volume 164.6 Å³ per formula unit, formation energy 0.206 eV/atom

---

### Mg2DyW3S8
Space group Cm (No. 8), 28 atoms in the conventional cell
Cell: a = 12.109 Å, b = 6.878 Å, c = 7.580 Å, β = 123.27 °
Dy ×2 at 0.0097 0.5000 0.5395; neighbours 6 S at 2.59–2.71 Å
Mg ×2 at 0.0186 0.0000 0.0626; neighbours 6 S at 2.39–2.52 Å
Mg ×2 at 0.8538 0.0000 0.5791; neighbours 4 S at 2.40–2.50 Å
W ×2 at 0.9795 0.5000 0.0199; neighbours 6 S at 2.38–2.62 Å, 2 W at 2.83 Å
W ×4 at 0.7768 0.3064 0.0296; neighbours 6 S at 2.37–2.66 Å, 2 W at 2.66–2.83 Å
S ×2 at 0.2504 0.0000 0.7509; neighbours 3 W at 2.37 Å
S ×2 at 0.2747 0.5000 0.8211; neighbours 2 Mg at 2.48 Å, 2 W at 2.63 Å, 1 Dy at 2.71 Å
S ×4 at 0.0233 0.7563 0.8187; neighbours 2 Mg at 2.50–2.52 Å, 2 W at 2.57–2.59 Å, 1 Dy at 2.69 Å
S ×4 at 0.0110 0.2554 0.2752; neighbours 2 W at 2.42–2.43 Å, 1 Mg at 2.42 Å, 1 Dy at 2.62 Å
S ×2 at 0.7363 0.0000 0.2004; neighbours 1 Mg at 2.40 Å, 3 W at 2.62–2.66 Å
S ×2 at 0.7549 0.5000 0.2797; neighbours 1 Mg at 2.39 Å, 2 W at 2.45 Å, 1 Dy at 2.59 Å
Volume 263.9 Å³ per formula unit, formation energy -1.157 eV/atom

---

### BaAl2Cl8
Space group P2/c (No. 13), 22 atoms in the conventional cell
Cell: a = 7.533 Å, b = 7.091 Å, c = 12.429 Å, β = 101.75 °
Ba ×2 at 0.0000 0.8576 0.7500; neighbours 8 Cl at 3.13–3.19 Å
Al ×4 at 0.7904 0.2789 0.5557; neighbours 4 Cl at 2.13 Å
Cl ×4 at 0.0723 0.7943 0.1024; neighbours 1 Al at 2.15 Å, 1 Ba at 3.19 Å
Cl ×4 at 0.7115 0.2818 0.3806; neighbours 1 Al at 2.14 Å, 1 Ba at 3.13 Å
Cl ×4 at 0.6471 0.0699 0.6278; neighbours 1 Al at 2.13 Å, 1 Ba at 3.16 Å
Cl ×4 at 0.7419 0.5526 0.6150; neighbours 1 Al at 2.13 Å, 1 Ba at 3.15 Å
Volume 325.0 Å³ per formula unit, formation energy -2.185 eV/atom

---

### NpAs3
Space group I4/mmm (No. 139), 8 atoms in the conventional cell
Cell: a = 3.995 Å, c = 9.731 Å
Np ×2 at 0.0000 0.0000 0.0000; neighbours 12 As at 2.83–3.15 Å, 4 Np at 4.00 Å
As ×4 at 0.5000 0.0000 0.7500; neighbours 4 As at 2.83 Å, 4 Np at 3.15 Å
As ×2 at 0.0000 0.0000 0.5000; neighbours 4 Np at 2.83 Å
Volume 77.7 Å³ per formula unit, formation energy -0.566 eV/atom